Relaxed crystal structures (calculated, ±1.2 kcal/mol per atom)

### MgCo4Ti2O8
Space group C2/m (No. 12), 30 atoms in the conventional cell
Cell: a = 10.183 Å, b = 5.819 Å, c = 6.217 Å, β = 122.06 °
Mg ×2 at 0.5000 0.5000 0.0000; neighbours 6 O at 2.04–2.10 Å
Ti ×4 at 0.7500 0.2500 0.0000; neighbours 6 O at 1.97–2.06 Å
Co ×4 at 0.8580 0.0000 0.5427; neighbours 4 O at 1.83–2.13 Å
Co ×2 at 0.5000 0.0000 0.5000; neighbours 6 O at 2.17–2.30 Å
Co ×2 at 0.5000 0.0000 0.0000; neighbours 6 O at 1.99–2.14 Å
O ×4 at 0.7355 0.5000 0.2217; neighbours 1 Mg at 2.04 Å, 2 Ti at 2.06 Å, 2 Co at 2.13–2.30 Å
O ×8 at 0.4828 0.7451 0.2320; neighbours 1 Ti at 2.02 Å, 3 Co at 2.05–2.17 Å, 1 Mg at 2.10 Å
O ×4 at 0.7690 0.5000 0.8040; neighbours 2 Co at 1.83–1.99 Å, 2 Ti at 1.97 Å
Volume 156.1 Å³ per formula unit, formation energy −684 kcal/mol

### HgB2C8N8
Space group P-3m1 (No. 164), 19 atoms in the conventional cell
Cell: a = 7.832 Å, c = 5.920 Å
Hg ×1 at 0.0000 0.0000 0.0000; neighbours 6 N at 2.36 Å
B ×2 at 0.6667 0.3333 0.3816; neighbours 4 C at 1.58 Å
C ×6 at 0.7768 0.5537 0.2907; neighbours 1 N at 1.15 Å, 1 B at 1.59 Å
C ×2 at 0.3333 0.6667 0.3510; neighbours 1 N at 1.16 Å, 1 B at 1.58 Å
N ×6 at 0.1429 0.2858 0.7729; neighbours 1 C at 1.15 Å, 1 Hg at 2.36 Å
N ×2 at 0.3333 0.6667 0.1556; neighbours 1 C at 1.16 Å
Volume 314.5 Å³ per formula unit, formation energy 146 kcal/mol

### Sr2GdBiO6
Space group P2_1/c (No. 14), 20 atoms in the conventional cell
Cell: a = 5.884 Å, b = 6.015 Å, c = 10.225 Å, β = 124.93 °
Sr ×4 at 0.2614 0.5450 0.2500; neighbours 8 O at 2.50–2.98 Å
Gd ×2 at 0.0000 0.0000 0.0000; neighbours 6 O at 2.26 Å
Bi ×2 at 0.5000 0.0000 0.5000; neighbours 6 O at 2.09 Å
O ×4 at 0.1673 0.9663 0.2612; neighbours 1 Bi at 2.09 Å, 1 Gd at 2.27 Å, 2 Sr at 2.50–2.61 Å
O ×4 at 0.6407 0.2840 0.4484; neighbours 1 Bi at 2.09 Å, 1 Gd at 2.27 Å, 3 Sr at 2.52–2.98 Å
O ×4 at 0.7364 0.8037 0.4519; neighbours 1 Bi at 2.09 Å, 1 Gd at 2.26 Å, 3 Sr at 2.53–2.98 Å
Volume 148.3 Å³ per formula unit, formation energy −619 kcal/mol

### CaMn2O4
Space group P1 (No. 1), 42 atoms in the conventional cell
Cell: a = 6.109 Å, b = 6.228 Å, c = 15.053 Å, α = 90.17 °, β = 91.09 °, γ = 118.54 °
Ca ×1 at 0.8458 0.1782 0.0447; neighbours 4 O at 2.15–2.24 Å
Ca ×1 at 0.1494 0.8174 0.3284; neighbours 6 O at 2.22–2.33 Å
Ca ×1 at 0.3233 0.1593 0.1644; neighbours 6 O at 2.19–2.31 Å
Ca ×1 at 0.8492 0.1810 0.6704; neighbours 6 O at 2.22–2.31 Å
Ca ×1 at 0.0004 0.5007 0.5002; neighbours 6 O at 2.22–2.28 Å
Ca ×1 at 0.6759 0.8409 0.8368; neighbours 6 O at 2.21–2.28 Å
Mn ×1 at 0.8173 0.6520 0.1622; neighbours 6 O at 1.88–1.98 Å
Mn ×1 at 0.5072 0.5160 0.3800; neighbours 4 O at 1.99–2.20 Å
Mn ×1 at 0.4983 0.4988 0.0010; neighbours 6 O at 1.87–1.95 Å
Mn ×1 at 0.3336 0.6633 0.1630; neighbours 6 O at 1.86–2.31 Å
Mn ×1 at 0.4997 0.0001 0.4998; neighbours 6 O at 1.89–2.01 Å
Mn ×1 at 0.1965 0.8688 0.7116; neighbours 4 O at 1.97–2.12 Å
Mn ×1 at 0.0003 0.0002 0.4998; neighbours 6 O at 1.88–2.02 Å
Mn ×1 at 0.1794 0.3466 0.8370; neighbours 6 O at 1.87–2.03 Å
Mn ×1 at 0.8052 0.1322 0.2899; neighbours 4 O at 1.98–2.13 Å
Mn ×1 at 0.6702 0.3398 0.8364; neighbours 6 O at 1.87–2.35 Å
Mn ×1 at 0.4920 0.4826 0.6215; neighbours 4 O at 1.99–2.21 Å
Mn ×1 at 0.1480 0.8102 0.9585; neighbours 4 O at 2.04–2.22 Å
O ×1 at 0.6516 0.3789 0.0808; neighbours 2 Mn at 1.87–1.93 Å, 2 Ca at 2.17–2.23 Å
O ×1 at 0.5167 0.5305 0.2352; neighbours 3 Mn at 1.98–2.18 Å, 1 Ca at 2.28 Å
O ×1 at 0.2344 0.4009 0.0793; neighbours 2 Mn at 1.87–1.91 Å, 2 Ca at 2.15–2.23 Å
O ×1 at 0.6629 0.7787 0.0763; neighbours 3 Mn at 1.90–2.23 Å, 1 Ca at 2.24 Å
O ×1 at 0.3573 0.7141 0.4279; neighbours 2 Mn at 1.89–2.00 Å, 2 Ca at 2.23 Å
O ×1 at 0.9525 0.4839 0.2316; neighbours 3 Mn at 1.92–2.31 Å, 1 Ca at 2.33 Å
O ×1 at 0.1905 0.8723 0.5706; neighbours 3 Mn at 1.99–2.12 Å, 1 Ca at 2.28 Å
O ×1 at 0.4692 0.9442 0.2342; neighbours 2 Mn at 1.86–1.98 Å, 2 Ca at 2.19–2.26 Å
O ×1 at 0.8535 0.7175 0.4275; neighbours 2 Mn at 1.88–1.99 Å, 2 Ca at 2.22 Å
O ×1 at 0.1279 0.7808 0.0948; neighbours 3 Mn at 1.97–2.06 Å, 1 Ca at 2.31 Å
O ×1 at 0.3152 0.1398 0.4290; neighbours 3 Mn at 2.01–2.20 Å, 1 Ca at 2.31 Å
O ×1 at 0.9560 0.9472 0.2279; neighbours 2 Mn at 1.88–2.02 Å, 2 Ca at 2.22–2.28 Å
O ×1 at 0.0437 0.0553 0.7703; neighbours 2 Mn at 1.87–2.02 Å, 2 Ca at 2.25 Å
O ×1 at 0.6840 0.8593 0.5700; neighbours 3 Mn at 2.01–2.21 Å, 1 Ca at 2.30 Å
O ×1 at 0.1475 0.2829 0.5717; neighbours 2 Mn at 1.88–1.99 Å, 2 Ca at 2.22 Å
O ×1 at 0.5336 0.0591 0.7646; neighbours 2 Mn at 1.87–1.97 Å, 2 Ca at 2.21–2.24 Å
O ×1 at 0.8731 0.2231 0.8988; neighbours 2 Mn at 1.91–1.94 Å, 2 Ca at 2.21–2.28 Å
O ×1 at 0.8102 0.1290 0.4293; neighbours 3 Mn at 1.99–2.10 Å, 1 Ca at 2.28 Å
O ×1 at 0.0538 0.5162 0.7647; neighbours 3 Mn at 1.91–2.35 Å, 1 Ca at 2.31 Å
O ×1 at 0.6420 0.2866 0.5712; neighbours 2 Mn at 1.89–2.00 Å, 2 Ca at 2.24 Å
O ×1 at 0.3262 0.2052 0.9270; neighbours 4 Mn at 1.95–2.33 Å
O ×1 at 0.7796 0.6075 0.9232; neighbours 3 Mn at 1.94–2.04 Å, 1 Ca at 2.25 Å
O ×1 at 0.4871 0.4710 0.7668; neighbours 3 Mn at 1.96–2.19 Å, 1 Ca at 2.27 Å
O ×1 at 0.3395 0.6276 0.9218; neighbours 3 Mn at 1.93–2.06 Å, 1 Ca at 2.26 Å
Volume 83.8 Å³ per formula unit, formation energy −376 kcal/mol